# Relaxed crystal structures (calculated, ±0.07 eV per atom)

LiUH8AsO10
Space group P4/n (No. 85), 42 atoms in the conventional cell, origin choice 2
Cell: a = 7.014 Å, c = 9.146 Å
Li ×2 at 0.7500 0.2500 0.5000; neighbours 4 O at 1.95 Å
U ×2 at 0.2500 0.2500 0.8913; neighbours 6 O at 1.78–2.29 Å
As ×2 at 0.7500 0.2500 0.0000; neighbours 4 O at 1.68 Å
H ×8 at 0.4246 0.1084 0.3892; neighbours 1 O at 0.97 Å
H ×8 at 0.3401 0.5774 0.2767; neighbours 1 O at 0.98 Å
O ×2 at 0.2500 0.2500 0.6960; neighbours 1 U at 1.79 Å
O ×2 at 0.2500 0.2500 0.0864; neighbours 1 U at 1.78 Å
O ×8 at 0.1874 0.5708 0.8883; neighbours 1 As at 1.68 Å, 1 U at 2.29 Å
O ×8 at 0.5325 0.1934 0.3745; neighbours 2 H at 0.97 Å, 1 Li at 1.95 Å
Volume 225.0 Å³ per formula unit, formation energy -36.22 eV per formula unit

---

Li3FeCPO7
Space group P2_1/m (No. 11), 26 atoms in the conventional cell
Cell: a = 4.920 Å, b = 6.325 Å, c = 8.438 Å, β = 96.86 °
Li ×2 at 0.8023 0.7500 0.3965; neighbours 4 O at 1.86–2.09 Å
Li ×4 at 0.7303 0.0158 0.7718; neighbours 5 O at 2.10–2.17 Å
Fe ×2 at 0.7870 0.2500 0.1698; neighbours 6 O at 2.00–2.27 Å
P ×2 at 0.7314 0.7500 0.0909; neighbours 4 O at 1.51–1.54 Å
C ×2 at 0.6647 0.2500 0.4625; neighbours 3 O at 1.27–1.30 Å
O ×2 at 0.1675 0.2500 0.0718; neighbours 1 P at 1.51 Å, 1 Fe at 2.13 Å, 2 Li at 2.16 Å
O ×2 at 0.9149 0.2500 0.4369; neighbours 1 C at 1.27 Å, 1 Li at 1.86 Å, 1 Fe at 2.27 Å
O ×2 at 0.5194 0.7500 0.6609; neighbours 1 C at 1.30 Å, 2 Li at 2.13 Å, 1 Fe at 2.20 Å
O ×2 at 0.4155 0.7500 0.0702; neighbours 1 P at 1.54 Å, 1 Fe at 2.15 Å, 2 Li at 2.17 Å
O ×2 at 0.5947 0.2500 0.6041; neighbours 1 C at 1.28 Å, 3 Li at 1.95–2.10 Å
O ×4 at 0.1595 0.4384 0.8038; neighbours 1 P at 1.54 Å, 1 Fe at 2.00 Å, 2 Li at 2.09–2.12 Å
Volume 130.3 Å³ per formula unit, formation energy -28.94 eV per formula unit

---

Ba3MoO6
Space group Fm-3m (No. 225), 40 atoms in the conventional cell
Cell: a = 8.785 Å
Ba ×8 at 0.2500 0.7500 0.7500; neighbours 12 O at 3.12 Å
Ba ×4 at 0.0000 0.0000 0.5000; neighbours 6 O at 2.48 Å
Mo ×4 at 0.5000 0.5000 0.0000; neighbours 6 O at 1.91 Å
O ×24 at 0.7173 0.0000 0.5000; neighbours 1 Mo at 1.91 Å, 5 Ba at 2.48–3.12 Å
Volume 169.5 Å³ per formula unit, formation energy -27.10 eV per formula unit

---

RbCuCl3
Space group P-1 (No. 2), 10 atoms in the conventional cell
Cell: a = 6.135 Å, b = 6.789 Å, c = 6.794 Å, α = 118.67 °, β = 90.22 °, γ = 90.79 °
Rb ×2 at 0.7491 0.3359 0.6633; neighbours 12 Cl at 3.31–4.03 Å
Cu ×1 at 0.0000 0.0000 0.0000; neighbours 6 Cl at 2.28–2.73 Å
Cu ×1 at 0.5000 0.0000 0.0000; neighbours 6 Cl at 2.28–2.73 Å
Cl ×2 at 0.3130 0.1598 0.3291; neighbours 2 Cu at 2.28–2.73 Å, 4 Rb at 3.32–4.02 Å
Cl ×2 at 0.8147 0.3290 0.1592; neighbours 2 Cu at 2.28–2.73 Å, 4 Rb at 3.31–4.03 Å
Cl ×2 at 0.2520 0.1522 0.8485; neighbours 2 Cu at 2.34 Å, 4 Rb at 3.47–3.77 Å
Volume 124.1 Å³ per formula unit, formation energy -6.94 eV per formula unit

---

Ca8Mn7TiO21
Space group P1 (No. 1), 148 atoms in the conventional cell
Cell: a = 10.774 Å, b = 10.775 Å, c = 15.082 Å, α = 90.04 °, β = 90.59 °, γ = 91.04 °
Ca: neighbours 7 to 11 O at 2.23–3.14 Å
Ti: neighbours 4 to 6 O at 1.75–2.26 Å
Mn: neighbours 4 to 6 O at 1.79–2.55 Å
O: neighbours 0 to 2 Mn at 1.79–2.55 Å, 2 to 4 Ca at 2.23–3.14 Å, 0 to 2 Ti at 1.75–2.26 Å
Volume 437.6 Å³ per formula unit, formation energy -98.70 eV per formula unit

---

Fe2VN3
Space group Cmc2_1 (No. 36), 24 atoms in the conventional cell
Cell: a = 9.377 Å, b = 5.444 Å, c = 5.218 Å
V ×4 at 0.0000 0.8354 0.5183; neighbours 4 N at 1.84–1.89 Å
Fe ×8 at 0.1640 0.3309 0.5015; neighbours 4 N at 1.96–1.99 Å
N ×8 at 0.1607 0.3282 0.1244; neighbours 1 V at 1.84 Å, 3 Fe at 1.96 Å
N ×4 at 0.0000 0.8449 0.1578; neighbours 2 V at 1.88 Å, 2 Fe at 1.99 Å
Volume 66.6 Å³ per formula unit, formation energy -1.31 eV per formula unit